Z4NiCd, Z = La, Ce, Pr, Nd, Sm, Tb, Dy, Ho, Er, Tm and Lu, space group F-43m (No. 216) (calculated, from a machine-learned potential, ±1.2 kcal/mol per atom)

| compound | a (Å) | volume per formula unit (Å³) | formation energy (kcal/mol) |
| --- | --- | --- | --- |
| La4NiCd | 14.144 | 176.8 | -31 |
| Ce4NiCd | 13.823 | 165.1 | -33 |
| Pr4NiCd | 13.798 | 164.2 | -36 |
| Nd4NiCd | 13.723 | 161.5 | -37 |
| Sm4NiCd | 13.607 | 157.4 | -38 |
| Tb4NiCd | 13.451 | 152.1 | -40 |
| Dy4NiCd | 13.370 | 149.4 | -42 |
| Ho4NiCd | 13.318 | 147.6 | -43 |
| Er4NiCd | 13.274 | 146.2 | -43 |
| Tm4NiCd | 13.232 | 144.8 | -43 |
| Lu4NiCd | 13.139 | 141.8 | -43 |

J4PtCd, J = La, Ce, Pr, Nd, Sm, Tb, Dy, Ho, Er, Tm and Lu, space group F-43m (No. 216) (±5 kJ/mol per atom)

- La4PtCd: a 14.316 Å, J–Pt distance 2.97 Å, formation energy -289 kJ/mol
- Ce4PtCd: a 14.065 Å, J–Pt distance 2.93 Å, formation energy -295 kJ/mol
- Pr4PtCd: a 13.997 Å, J–Pt distance 2.91 Å, formation energy -310 kJ/mol
- Nd4PtCd: a 13.921 Å, J–Pt distance 2.90 Å, formation energy -317 kJ/mol
- Sm4PtCd: a 13.806 Å, J–Pt distance 2.87 Å, formation energy -326 kJ/mol
- Tb4PtCd: a 13.627 Å, J–Pt distance 2.83 Å, formation energy -339 kJ/mol
- Dy4PtCd: a 13.550 Å, J–Pt distance 2.82 Å, formation energy -347 kJ/mol
- Ho4PtCd: a 13.493 Å, J–Pt distance 2.81 Å, formation energy -354 kJ/mol
- Er4PtCd: a 13.447 Å, J–Pt distance 2.80 Å, formation energy -355 kJ/mol
- Tm4PtCd: a 13.408 Å, J–Pt distance 2.79 Å, formation energy -355 kJ/mol
- Lu4PtCd: a 13.301 Å, J–Pt distance 2.77 Å, formation energy -355 kJ/mol